# Relaxed crystal structures (computed, ±0.7 kcal/mol per atom)

Li3Mn2P3O12
Space group P-1 (No. 2), 40 atoms in the conventional cell
Cell: a = 8.090 Å, b = 8.214 Å, c = 8.806 Å, α = 63.45 °, β = 63.38 °, γ = 62.86 °
Li ×2; neighbours 4 O at 1.90–2.03 Å
Li ×2; neighbours 4 O at 1.93–2.47 Å
Li ×2; neighbours 4 O at 1.91–2.11 Å
Mn ×2; neighbours 6 O at 1.87–2.21 Å
Mn ×2; neighbours 6 O at 1.89–2.18 Å
P ×2; neighbours 4 O at 1.51–1.55 Å
P ×2; neighbours 4 O at 1.51–1.55 Å
P ×2; neighbours 4 O at 1.50–1.58 Å
O ×2; neighbours 1 P at 1.53 Å, 1 Li at 2.03 Å, 1 Mn at 2.13 Å
O ×2; neighbours 1 P at 1.58 Å, 1 Mn at 1.97 Å, 2 Li at 2.00–2.11 Å
O ×2; neighbours 1 P at 1.55 Å, 1 Li at 1.91 Å, 1 Mn at 1.94 Å
O ×2; neighbours 1 P at 1.55 Å, 1 Mn at 1.89 Å, 1 Li at 1.95 Å
O ×2; neighbours 1 P at 1.55 Å, 1 Mn at 1.90 Å, 1 Li at 2.02 Å
O ×2; neighbours 1 P at 1.51 Å, 1 Li at 1.93 Å, 1 Mn at 2.21 Å
O ×2; neighbours 1 P at 1.51 Å, 1 Li at 1.90 Å, 1 Mn at 2.20 Å
O ×2; neighbours 1 P at 1.54 Å, 1 Mn at 1.94 Å, 1 Li at 1.94 Å
O ×2; neighbours 1 P at 1.52 Å, 1 Li at 1.94 Å, 1 Mn at 2.18 Å
O ×2; neighbours 1 P at 1.50 Å, 1 Mn at 1.87 Å
O ×2; neighbours 1 P at 1.54 Å, 1 Mn at 1.95 Å, 1 Li at 2.00 Å
O ×2; neighbours 1 P at 1.52 Å, 1 Mn at 1.89 Å, 1 Li at 2.47 Å
Volume 221.7 Å³ per formula unit, formation energy -1143 kcal/mol

LiMnP2O7
Space group P2_1/c (No. 14), 44 atoms in the conventional cell
Cell: a = 8.429 Å, b = 5.049 Å, c = 14.087 Å, β = 116.78 °
Li ×4; neighbours 5 O at 1.85–2.23 Å
Mn ×4; neighbours 5 O at 1.88–2.12 Å
P ×4; neighbours 4 O at 1.46–1.59 Å
P ×4; neighbours 4 O at 1.50–1.59 Å
O ×4; neighbours 1 P at 1.55 Å, 1 Mn at 1.92 Å, 1 Li at 2.10 Å
O ×4; neighbours 1 P at 1.57 Å, 1 Mn at 1.95 Å, 1 Li at 2.04 Å
O ×4; neighbours 1 P at 1.53 Å, 1 Mn at 1.91 Å, 1 Li at 2.23 Å
O ×4; neighbours 1 P at 1.52 Å, 1 Mn at 1.88 Å
O ×4; neighbours 2 P at 1.59 Å
O ×4; neighbours 1 P at 1.50 Å, 1 Mn at 2.12 Å, 1 Li at 2.21 Å
O ×4; neighbours 1 P at 1.46 Å, 1 Li at 1.85 Å
Volume 133.8 Å³ per formula unit, formation energy -610 kcal/mol